Crystal structures (calculated, ±5 kJ/mol per atom)

### NdGa3
Space group P6_3/mmc (No. 194), 8 atoms in the conventional cell
Cell: a = 6.399 Å, c = 4.484 Å
Nd ×2; neighbours 12 Ga at 3.07–3.21 Å, 8 Nd at 4.32–4.48 Å
Ga ×6; neighbours 6 Ga at 2.76–2.78 Å, 4 Nd at 3.07–3.21 Å
Volume 79.5 Å³ per formula unit, formation energy -261 kJ/mol

### Nd9Ga4
Space group I4/m (No. 87), 26 atoms in the conventional cell
Cell: a = 11.893 Å, c = 5.060 Å
Nd ×8; neighbours 4 Ga at 3.01–3.50 Å, 11 Nd at 3.37–4.89 Å
Nd ×2; neighbours 4 Ga at 3.07 Å, 12 Nd at 3.60–4.59 Å
Nd ×8; neighbours 5 Ga at 3.07–3.67 Å, 11 Nd at 3.37–4.89 Å
Ga ×8; neighbours 10 Nd at 3.01–3.67 Å
Volume 357.9 Å³ per formula unit, formation energy -561 kJ/mol